## Polymorphs of KVH4O7 (calculated, machine-learned potential, ±7 meV/atom)

1) P1, 154.9 Å³ per formula unit, relative energy 0 meV/atom
   K: 8 to 9 O at 2.70–3.31 Å
   V: 7 O at 1.59–2.58 Å
   H: 1 O at 0.97–1.00 Å
   O: 0 to 1 O at 1.45 Å, 0 to 2 V at 1.59–2.58 Å, 0 to 2 K at 2.70–3.31 Å, 0 to 2 H at 0.97–1.00 Å

2) P1, 160.1 Å³ per formula unit, relative energy 113 meV/atom
   K: 8 to 10 O at 2.66–3.50 Å
   V: 6 to 7 O at 1.61–2.39 Å
   H: 1 O at 0.97–1.00 Å
   O: 0 to 1 O at 1.33–1.50 Å, 0 to 2 V at 1.61–2.39 Å, 0 to 2 K at 2.66–3.50 Å, 0 to 2 H at 0.97–1.00 Å

3) P1, 155.2 Å³ per formula unit, relative energy 0 meV/atom
   K: 8 to 9 O at 2.69–3.31 Å
   V: 7 O at 1.59–2.58 Å
   H: 1 O at 0.97–1.00 Å
   O: 0 to 2 V at 1.59–2.58 Å, 0 to 2 K at 2.69–3.31 Å, 0 to 2 H at 0.97–1.00 Å, 0 to 1 O at 1.45 Å